Crystal structures (calculated, ±0.03 eV/atom)

Na6Zn6Hf2SiS11O48
Space group P1 (No. 1), 222 atoms in the conventional cell
Cell: a = 8.705 Å, b = 15.072 Å, c = 21.902 Å, α = 89.91 °, β = 89.55 °, γ = 89.96 °
Na: neighbours 6 to 9 O at 2.22–3.04 Å
Hf: neighbours 6 O at 1.89–2.19 Å
Zn: neighbours 5 to 6 O at 1.88–2.29 Å
Si: neighbours 4 O at 1.58–1.67 Å
S: neighbours 4 O at 1.44–1.52 Å
O: neighbours 0 to 1 S at 1.44–1.52 Å, 0 to 1 Zn at 1.88–2.29 Å, 0 to 3 Na at 2.22–3.04 Å, 0 to 1 Si at 1.58–1.67 Å, 0 to 1 Hf at 1.89–2.19 Å
Volume 957.9 Å³ per formula unit, formation energy -2.010 eV/atom

---

Na10Zn2Hf6Si7S5O48
Space group P1 (No. 1), 234 atoms in the conventional cell
Cell: a = 8.959 Å, b = 15.535 Å, c = 22.283 Å, α = 90.29 °, β = 90.49 °, γ = 90.19 °
Na: neighbours 5 to 8 O at 2.26–3.04 Å
Hf: neighbours 6 O at 1.92–2.33 Å
Zn: neighbours 4 to 6 O at 1.88–2.31 Å
Si: neighbours 4 O at 1.59–1.66 Å
S: neighbours 4 O at 1.43–1.51 Å
O: neighbours 0 to 1 S at 1.43–1.51 Å, 0 to 1 Hf at 1.92–2.33 Å, 0 to 3 Na at 2.26–3.04 Å, 0 to 1 Si at 1.59–1.66 Å, 0 to 1 Zn at 1.88–2.31 Å
Volume 1033.8 Å³ per formula unit, formation energy -2.678 eV/atom

---

Na2ZnHf3Si2S4O24
Space group P1 (No. 1), 108 atoms in the conventional cell
Cell: a = 8.765 Å, b = 8.774 Å, c = 22.735 Å, α = 90.15 °, β = 90.08 °, γ = 119.85 °
Na: neighbours 4 to 6 O at 2.19–2.91 Å
Hf: neighbours 6 O at 1.87–2.29 Å
Zn: neighbours 5 to 6 O at 1.88–2.32 Å
Si: neighbours 4 O at 1.58–1.66 Å
S: neighbours 4 O at 1.43–1.51 Å
O: neighbours 0 to 1 S at 1.43–1.51 Å, 0 to 1 Hf at 1.87–2.29 Å, 0 to 1 Si at 1.58–1.66 Å, 0 to 1 Na at 2.19–2.91 Å, 0 to 1 Zn at 1.88–2.32 Å
Volume 505.5 Å³ per formula unit, formation energy -2.477 eV/atom

---

Na4ZnHf3Si3S3O24
Space group P1 (No. 1), 114 atoms in the conventional cell
Cell: a = 8.863 Å, b = 8.872 Å, c = 22.774 Å, α = 89.91 °, β = 89.81 °, γ = 60.18 °
Na: neighbours 6 to 8 O at 2.20–3.05 Å
Hf: neighbours 6 O at 1.90–2.28 Å
Zn: neighbours 4 to 6 O at 1.91–2.28 Å
Si: neighbours 4 O at 1.57–1.68 Å
S: neighbours 4 O at 1.44–1.50 Å
O: neighbours 0 to 1 Si at 1.57–1.68 Å, 0 to 1 Zn at 1.91–2.28 Å, 0 to 3 Na at 2.20–3.05 Å, 0 to 1 S at 1.44–1.50 Å, 0 to 1 Hf at 1.90–2.28 Å
Volume 517.9 Å³ per formula unit, formation energy -2.610 eV/atom

* * *

Crystal structure (±0.03 eV per atom)

Na8ZnHf3Si5SO24
Space group P1 (No. 1), 126 atoms in the conventional cell
Cell: a = 9.053 Å, b = 9.057 Å, c = 22.147 Å, α = 89.42 °, β = 89.54 °, γ = 60.10 °
Na: neighbours 5 to 8 O at 2.24–3.05 Å
Hf: neighbours 6 O at 1.93–2.41 Å
Zn: neighbours 4 to 6 O at 1.91–2.31 Å
Si: neighbours 4 O at 1.59–1.67 Å
S: neighbours 4 O at 1.45–1.50 Å
O: neighbours 0 to 1 S at 1.45–1.50 Å, 0 to 1 Zn at 1.91–2.31 Å, 0 to 4 Na at 2.24–3.05 Å, 0 to 1 Si at 1.59–1.67 Å, 0 to 1 Hf at 1.93–2.41 Å
Volume 524.7 Å³ per formula unit, formation energy −119.28 eV per formula unit